Lowest-energy products of mixtures of solids, 0 K (calculated)

CrBr3 + InBr3: no products of lower energy found
NdCl3 + Hg: no products of lower energy found
BiCl3 + ZnCl2: no products of lower energy found
FeF2 + KF ⟶ KFeF3   -10 ± 0.8 kcal/mol
HoF3 + Zn: no products of lower energy found
UO3 + PuO2: no products of lower energy found
MnCl2 + CCl3: no products of lower energy found
PbF2 + Hg2F2: no products of lower energy found

* * *

BeF2 + LaF3: no products of lower energy found
RbF + CeF4: no products of lower energy found

* * *

Nd2Se3 + BaSe: no products of lower energy found

InI3 + LuI3: no products of lower energy found

Pm2O3 + Li: no products of lower energy found

EuCl2 + Cr: no products of lower energy found

CoI2 + FeI2: no products of lower energy found

H2O + ZnO ⟶ ZnH2O2
Formation energies (eV): H2O -3.35; ZnO -3.65; ZnH2O2 -7.01.
ΔE = 1×(-7.01) − 1×(-3.35) − 1×(-3.65) = -0.01 ± 0.16 eV

5 B2O3 + 10 Pr ⟶ 2 PrB4 + 3 Pr2O3 + 2 PrBO3
Formation energies (eV): B2O3 -13.42; Pr 0.00; PrB4 -3.23; Pr2O3 -18.63; PrBO3 -16.99.
ΔE = 2×(-3.23) + 3×(-18.63) + 2×(-16.99) − 5×(-13.42) − 10×(0.00) = -29.23 ± 0.7 eV

3 RuF4 + 4 Dy ⟶ 3 Ru + 4 DyF3
Formation energies (eV): RuF4 -8.230; Dy 0.000; Ru 0.000; DyF3 -17.613.
ΔE = 3×(0.000) + 4×(-17.613) − 3×(-8.230) − 4×(0.000) ≈ -45.76 ± 0.4 eV

* * *

Li2S + Tl: no products of lower energy found

ZnF2 + TaF5: no products of lower energy found

SrCl2 + Y: no products of lower energy found

TiBr4 + CrBr3: no products of lower energy found

ThBr4 + SiBr4: no products of lower energy found

Yb2O3 + Bi2O3: no products of lower energy found

2 NdI3 + 3 Eu = 2 Nd + 3 EuI2
Formation energies (kJ/mol): NdI3 -593.9; Eu 0.0; Nd 0.0; EuI2 -557.7.
ΔE = 2×(0.0) + 3×(-557.7) − 2×(-593.9) − 3×(0.0) ≈ -485 ± 20 kJ/mol

TiF4 + BeF2: no products of lower energy found

* * *

BeO + Co: no products of lower energy found
WBr4 + Au: no products of lower energy found
PuF4 + 2 Sr ⟶ Pu + 2 SrF2   -631 ± 13 kJ/mol
HfSe2 + 5 Ga ⟶ HfGa3 + 2 GaSe   -14 ± 30 kJ/mol
NdI3 + SnI4: no products of lower energy found
2 RhF3 + 3 Zn ⟶ 2 Rh + 3 ZnF2   -1050 ± 20 kJ/mol
PrBr3 + BiBr3: no products of lower energy found
TbF3 + ZrF4: no products of lower energy found

* * *

MnO + La2O3: no products of lower energy found

4 PaBr5 + 4 GeBr2 → Ge + 3 GeBr4 + 4 PaBr4
Formation energies (kcal/mol): PaBr5 -214.0; GeBr2 -39.9; Ge 0.0; GeBr4 -82.5; PaBr4 -195.6.
ΔE = 1×(0.0) + 3×(-82.5) + 4×(-195.6) − 4×(-214.0) − 4×(-39.9) ≈ -14 ± 16 kcal/mol

CoBr2 + LiBr: no products of lower energy found

LuBr3 + Mn: no products of lower energy found